Relaxed crystal structures (computed, ±0.03 eV/atom)

### DyP3O9
Space group P2_1/c (No. 14), 156 atoms in the conventional cell
Cell: a = 11.282 Å, b = 19.986 Å, c = 10.080 Å, β = 97.58 °
Dy ×4 at 0.9983 0.8221 0.5295; neighbours 6 O at 2.24–2.29 Å
Dy ×4 at 0.5001 0.3466 0.9801; neighbours 6 O at 2.22–2.26 Å
Dy ×2 at 0.0000 0.0000 0.0000; neighbours 6 O at 2.24–2.26 Å
Dy ×2 at 0.5000 0.0000 0.0000; neighbours 6 O at 2.24 Å
P ×4 at 0.2260 0.4494 0.9657; neighbours 4 O at 1.48–1.59 Å
P ×4 at 0.6840 0.4597 0.8184; neighbours 4 O at 1.48–1.59 Å
P ×4 at 0.1547 0.6262 0.3238; neighbours 4 O at 1.48–1.59 Å
P ×4 at 0.2627 0.7268 0.5095; neighbours 4 O at 1.48–1.59 Å
P ×4 at 0.3536 0.8821 0.1917; neighbours 4 O at 1.48–1.59 Å
P ×4 at 0.1398 0.9330 0.3090; neighbours 4 O at 1.48–1.59 Å
P ×4 at 0.8203 0.7923 0.1987; neighbours 4 O at 1.48–1.58 Å
P ×4 at 0.3676 0.2223 0.1737; neighbours 4 O at 1.48–1.60 Å
P ×4 at 0.2540 0.1121 0.0242; neighbours 4 O at 1.48–1.59 Å
O ×4 at 0.1100 0.4140 0.9420; neighbours 1 P at 1.48 Å, 1 Dy at 2.24 Å
O ×4 at 0.3371 0.4102 0.9625; neighbours 1 P at 1.48 Å, 1 Dy at 2.22 Å
O ×4 at 0.6246 0.4875 0.6907; neighbours 1 P at 1.48 Å, 1 Dy at 2.24 Å
O ×4 at 0.6083 0.4308 0.9132; neighbours 1 P at 1.48 Å, 1 Dy at 2.23 Å
O ×4 at 0.1229 0.5748 0.4190; neighbours 1 P at 1.48 Å, 1 Dy at 2.26 Å
O ×4 at 0.0581 0.6681 0.2524; neighbours 1 P at 1.48 Å, 1 Dy at 2.27 Å
O ×4 at 0.1390 0.7393 0.5400; neighbours 1 P at 1.49 Å, 1 Dy at 2.29 Å
O ×4 at 0.3323 0.7855 0.4750; neighbours 1 P at 1.48 Å, 1 Dy at 2.25 Å
O ×4 at 0.3717 0.9322 0.0878; neighbours 1 P at 1.48 Å, 1 Dy at 2.25 Å
O ×4 at 0.4460 0.8802 0.3103; neighbours 1 P at 1.48 Å, 1 Dy at 2.22 Å
O ×4 at 0.1087 0.8949 0.4258; neighbours 1 P at 1.48 Å, 1 Dy at 2.26 Å
O ×4 at 0.0414 0.9582 0.2093; neighbours 1 P at 1.48 Å, 1 Dy at 2.26 Å
O ×4 at 0.7701 0.5144 0.8933; neighbours 2 P at 1.59 Å
O ×4 at 0.7792 0.4048 0.7912; neighbours 2 P at 1.58 Å
O ×4 at 0.2595 0.6727 0.3937; neighbours 2 P at 1.59 Å
O ×4 at 0.3434 0.8088 0.1303; neighbours 2 P at 1.59 Å
O ×4 at 0.2234 0.8881 0.2319; neighbours 2 P at 1.58 Å
O ×4 at 0.2293 0.5080 0.8600; neighbours 2 P at 1.59 Å
O ×4 at 0.9019 0.8074 0.3225; neighbours 1 P at 1.48 Å, 1 Dy at 2.24 Å
O ×4 at 0.8582 0.7423 0.1041; neighbours 1 P at 1.48 Å, 1 Dy at 2.24 Å
O ×4 at 0.4073 0.2578 0.0582; neighbours 1 P at 1.48 Å, 1 Dy at 2.26 Å
O ×4 at 0.4582 0.1846 0.2645; neighbours 1 P at 1.48 Å, 1 Dy at 2.25 Å
O ×4 at 0.1580 0.0671 0.0575; neighbours 1 P at 1.48 Å, 1 Dy at 2.24 Å
O ×4 at 0.3777 0.0862 0.0300; neighbours 1 P at 1.48 Å, 1 Dy at 2.25 Å
O ×4 at 0.6924 0.7738 0.2368; neighbours 2 P at 1.58 Å
O ×4 at 0.2566 0.1753 0.1210; neighbours 2 P at 1.59 Å
O ×4 at 0.7877 0.8601 0.1221; neighbours 2 P at 1.58 Å
Volume 187.8 Å³ per formula unit, formation energy -2.839 eV/atom

### DyP5O14
Space group P2_1/c (No. 14), 80 atoms in the conventional cell
Cell: a = 8.664 Å, b = 8.815 Å, c = 12.836 Å, β = 90.70 °
Dy ×4 at 0.2220 0.8090 0.5017; neighbours 8 O at 2.31–2.44 Å
P ×4 at 0.0109 0.0074 0.7016; neighbours 4 O at 1.47–1.60 Å
P ×4 at 0.1844 0.2561 0.0001; neighbours 4 O at 1.47–1.61 Å
P ×4 at 0.2514 0.4538 0.6657; neighbours 4 O at 1.46–1.56 Å
P ×4 at 0.2770 0.0521 0.8357; neighbours 4 O at 1.46–1.56 Å
P ×4 at 0.4911 0.5038 0.8295; neighbours 4 O at 1.47–1.62 Å
O ×4 at 0.0300 0.1858 0.9930; neighbours 1 P at 1.48 Å, 1 Dy at 2.44 Å
O ×4 at 0.0858 0.6200 0.8531; neighbours 1 P at 1.47 Å, 1 Dy at 2.32 Å
O ×4 at 0.0893 0.8821 0.6483; neighbours 1 P at 1.47 Å, 1 Dy at 2.31 Å
O ×4 at 0.0846 0.4321 0.7060; neighbours 2 P at 1.55–1.60 Å
O ×4 at 0.1344 0.1030 0.7686; neighbours 2 P at 1.56–1.60 Å
O ×4 at 0.2077 0.4212 0.9991; neighbours 1 P at 1.47 Å, 1 Dy at 2.38 Å
O ×4 at 0.2665 0.9024 0.8836; neighbours 1 P at 1.46 Å, 1 Dy at 2.44 Å
O ×4 at 0.2755 0.3057 0.6019; neighbours 2 P at 1.56–1.61 Å
O ×4 at 0.2798 0.5943 0.6087; neighbours 1 P at 1.46 Å, 1 Dy at 2.39 Å
O ×4 at 0.2965 0.1867 0.9130; neighbours 2 P at 1.55–1.61 Å
O ×4 at 0.3575 0.4210 0.7615; neighbours 2 P at 1.55–1.62 Å
O ×4 at 0.4174 0.0829 0.7646; neighbours 2 P at 1.55–1.61 Å
O ×4 at 0.4148 0.8838 0.6220; neighbours 1 P at 1.47 Å, 1 Dy at 2.35 Å
O ×4 at 0.4217 0.6262 0.8911; neighbours 1 P at 1.47 Å, 1 Dy at 2.32 Å
Volume 245.1 Å³ per formula unit, formation energy -2.664 eV/atom

---

Relaxed crystal structures (±4 kJ/mol per atom)

### DyPaO4
Space group P4/mmm (No. 123), 6 atoms in the conventional cell
Cell: a = 3.777 Å, c = 5.351 Å
Dy ×1 at 0.5000 0.5000 0.0000; neighbours 8 O at 2.34 Å
Pa ×1 at 0.0000 0.0000 0.5000; neighbours 8 O at 2.29 Å
O ×4 at 0.0000 0.5000 0.7405; neighbours 2 Pa at 2.29 Å, 2 Dy at 2.34 Å
Volume 76.3 Å³ per formula unit, formation energy -2360 kJ/mol
Same arrangement of atoms: NaYbF4, YUO4, TmPaO4, LaPaO4

---

### Pb2Dy2O7
Space group Fd-3m (No. 227), 88 atoms in the conventional cell, origin choice 2
Cell: a = 10.607 Å
Dy ×16 at 0.7500 0.5000 0.7500; neighbours 8 O at 2.30–2.48 Å
Pb ×16 at 0.5000 0.0000 0.5000; neighbours 6 O at 2.14 Å
O ×48 at 0.5970 0.8750 0.3750; neighbours 2 Pb at 2.14 Å, 2 Dy at 2.48 Å
O ×8 at 0.3750 0.3750 0.3750; neighbours 4 Dy at 2.30 Å
Volume 149.2 Å³ per formula unit, formation energy -2493 kJ/mol
Same arrangement of atoms: Er2Sn2O7, Pr2Sn2O7, Pb2Eu2O7, Y2Mn2O7